Crystal structure (computed, ±0.03 eV/atom)

### ZnCrO4
Space group Cmcm (No. 63), 24 atoms in the conventional cell
Cell: a = 5.496 Å, b = 8.366 Å, c = 6.253 Å
Zn ×4 at 0.0000 0.0000 0.5000; neighbours 6 O at 2.07–2.11 Å
Cr ×4 at 0.0000 0.3622 0.7500; neighbours 4 O at 1.61–1.70 Å
O ×8 at 0.7457 0.5226 0.2500; neighbours 1 Cr at 1.70 Å, 2 Zn at 2.07 Å
O ×8 at 0.0000 0.7490 0.0394; neighbours 1 Cr at 1.61 Å, 1 Zn at 2.11 Å
Volume 71.9 Å³ per formula unit, formation energy -1.713 eV/atom

Crystal structures (±3 kJ/mol per atom)

ZnCrO4
Space group C2/m (No. 12), 48 atoms in the conventional cell
Cell: a = 9.956 Å, b = 9.146 Å, c = 6.736 Å, β = 103.88 °
Zn ×4; neighbours 6 O at 2.03–2.09 Å
Zn ×4; neighbours 6 O at 2.07–2.13 Å
Cr ×4; neighbours 4 O at 1.62–1.76 Å
Cr ×4; neighbours 4 O at 1.62–1.69 Å
O ×4; neighbours 1 Cr at 1.76 Å, 3 Zn at 2.09–2.13 Å
O ×4; neighbours 1 Cr at 1.62 Å, 1 Zn at 2.03 Å
O ×8; neighbours 1 Cr at 1.62 Å, 1 Zn at 2.09 Å
O ×8; neighbours 1 Cr at 1.62 Å, 1 Zn at 2.08 Å
O ×8; neighbours 1 Cr at 1.69 Å, 2 Zn at 2.07–2.09 Å
Volume 74.4 Å³ per formula unit, formation energy -982 kJ/mol

ZnCr2O4
Space group Cmcm (No. 63), 28 atoms in the conventional cell
Cell: a = 2.854 Å, b = 9.444 Å, c = 9.718 Å
Zn ×4; neighbours 6 O at 2.01–2.26 Å
Cr ×8; neighbours 6 O at 1.95–2.02 Å
O ×8; neighbours 3 Cr at 1.97–2.00 Å, 2 Zn at 2.26 Å
O ×4; neighbours 2 Cr at 1.95 Å, 2 Zn at 2.01 Å
O ×4; neighbours 4 Cr at 2.02 Å
Volume 65.5 Å³ per formula unit, formation energy -1441 kJ/mol

ZnCr2O4
Space group P3m1 (No. 156), 42 atoms in the conventional cell
Cell: a = 5.866 Å, c = 14.540 Å
Zn ×1; neighbours 4 O at 1.94–2.03 Å
Zn ×1; neighbours 4 O at 1.94–2.03 Å
Zn ×1; neighbours 6 O at 2.05–2.12 Å
Zn ×1; neighbours 4 O at 1.96 Å
Zn ×1; neighbours 6 O at 2.05–2.13 Å
Zn ×1; neighbours 4 O at 1.96–2.00 Å
Cr ×3; neighbours 6 O at 1.96–2.02 Å
Cr ×3; neighbours 6 O at 1.96–2.02 Å
Cr ×1; neighbours 6 O at 1.97–1.99 Å
Cr ×1; neighbours 4 O at 1.88–1.99 Å
Cr ×3; neighbours 6 O at 1.97–2.00 Å
Cr ×1; neighbours 4 O at 1.89–2.00 Å
O ×3; neighbours 2 Zn at 1.94–2.05 Å, 2 Cr at 1.96 Å
O ×1; neighbours 3 Cr at 1.98 Å, 1 Zn at 2.03 Å
O ×3; neighbours 2 Zn at 1.94–2.05 Å, 2 Cr at 1.96 Å
O ×3; neighbours 3 Cr at 1.88–2.01 Å, 1 Zn at 2.12 Å
O ×1; neighbours 1 Zn at 1.96 Å, 3 Cr at 1.98 Å
O ×1; neighbours 4 Cr at 2.00–2.02 Å
O ×3; neighbours 1 Zn at 1.97 Å, 3 Cr at 1.97–1.99 Å
O ×3; neighbours 1 Zn at 1.96 Å, 3 Cr at 1.97–1.99 Å
O ×1; neighbours 3 Cr at 1.99 Å, 1 Zn at 2.03 Å
O ×1; neighbours 4 Cr at 1.99–2.02 Å
O ×3; neighbours 3 Cr at 1.89–2.00 Å, 1 Zn at 2.13 Å
O ×1; neighbours 3 Cr at 1.98 Å, 1 Zn at 2.00 Å
Volume 72.2 Å³ per formula unit, formation energy -1471 kJ/mol

ZnCr2O5
Space group P2_1/m (No. 11), 16 atoms in the conventional cell
Cell: a = 3.393 Å, b = 11.794 Å, c = 5.233 Å, β = 108.70 °
Zn ×2; neighbours 4 O at 1.97–2.03 Å
Cr ×4; neighbours 5 O at 1.65–2.04 Å
O ×2; neighbours 2 Cr at 1.96 Å, 2 Zn at 2.03 Å
O ×4; neighbours 3 Cr at 1.85–2.04 Å
O ×4; neighbours 1 Cr at 1.65 Å, 1 Zn at 1.97 Å
Volume 99.2 Å³ per formula unit, formation energy -1387 kJ/mol

Zn3Cr2O7
Space group Cmc2_1 (No. 36), 48 atoms in the conventional cell
Cell: a = 18.191 Å, b = 5.070 Å, c = 5.032 Å
Zn ×4; neighbours 4 O at 2.00–2.06 Å
Zn ×8; neighbours 4 O at 1.97–2.01 Å
Cr ×8; neighbours 6 O at 1.85–1.97 Å
O ×8; neighbours 1 Cr at 1.93 Å, 3 Zn at 1.97–2.01 Å
O ×8; neighbours 2 Cr at 1.85–1.97 Å, 1 Zn at 2.00 Å
O ×8; neighbours 2 Cr at 1.85–1.97 Å, 1 Zn at 2.01 Å
O ×4; neighbours 2 Cr at 1.96 Å, 2 Zn at 2.00–2.06 Å
Volume 116.0 Å³ per formula unit, formation energy -2135 kJ/mol

ZnCr2O4
Space group Pnma (No. 62), 28 atoms in the conventional cell
Cell: a = 8.947 Å, b = 2.862 Å, c = 10.258 Å
Zn ×4; neighbours 7 O at 2.19–2.29 Å
Cr ×4; neighbours 6 O at 1.91–2.03 Å
Cr ×4; neighbours 6 O at 1.94–2.00 Å
O ×4; neighbours 3 Cr at 1.97–2.00 Å, 2 Zn at 2.23 Å
O ×4; neighbours 3 Cr at 1.91–1.94 Å, 1 Zn at 2.20 Å
O ×4; neighbours 3 Cr at 1.99–2.03 Å, 2 Zn at 2.19 Å
O ×4; neighbours 3 Cr at 2.00–2.03 Å, 2 Zn at 2.29 Å
Volume 65.7 Å³ per formula unit, formation energy -1434 kJ/mol

Zn2Cr3O8
Space group P6_3mc (No. 186), 26 atoms in the conventional cell
Cell: a = 5.758 Å, c = 9.356 Å
Zn ×2; neighbours 6 O at 2.07–2.12 Å
Zn ×2; neighbours 4 O at 1.94–1.96 Å
Cr ×6; neighbours 6 O at 1.85–1.99 Å
O ×6; neighbours 2 Cr at 1.85 Å, 1 Zn at 2.07 Å
O ×6; neighbours 2 Zn at 1.94–2.12 Å, 2 Cr at 1.95 Å
O ×2; neighbours 3 Cr at 1.92 Å
O ×2; neighbours 1 Zn at 1.96 Å, 3 Cr at 1.99 Å
Volume 134.3 Å³ per formula unit, formation energy -2436 kJ/mol
Same arrangement of atoms: Mg2Co3O8, Ca2Ti3O8, Mg2Fe3O8, Mg2Cr3O8

ZnCr3O7
Space group P-1 (No. 2), 44 atoms in the conventional cell
Cell: a = 5.318 Å, b = 9.697 Å, c = 10.211 Å, α = 90.63 °, β = 92.13 °, γ = 90.50 °
Zn ×2; neighbours 4 O at 1.92–2.05 Å
Zn ×2; neighbours 4 O at 1.94–2.05 Å
Cr ×2; neighbours 5 O at 1.66–1.99 Å
Cr ×2; neighbours 5 O at 1.67–1.99 Å
Cr ×2; neighbours 5 O at 1.66–1.97 Å
Cr ×2; neighbours 5 O at 1.66–2.02 Å
Cr ×2; neighbours 5 O at 1.65–1.98 Å
Cr ×2; neighbours 5 O at 1.67–2.01 Å
O ×2; neighbours 3 Cr at 1.90–1.99 Å, 1 Zn at 2.05 Å
O ×2; neighbours 3 Cr at 1.88–1.97 Å
O ×2; neighbours 3 Cr at 1.87–1.95 Å
O ×2; neighbours 3 Cr at 1.88–2.02 Å, 1 Zn at 2.01 Å
O ×2; neighbours 3 Cr at 1.86–1.99 Å
O ×2; neighbours 3 Cr at 1.85–1.92 Å
O ×2; neighbours 3 Cr at 1.84–1.95 Å
O ×2; neighbours 3 Cr at 1.85–1.97 Å
O ×2; neighbours 1 Cr at 1.67 Å, 1 Zn at 2.03 Å
O ×2; neighbours 1 Cr at 1.65 Å, 1 Zn at 2.05 Å
O ×2; neighbours 1 Cr at 1.66 Å, 1 Zn at 1.97 Å
O ×2; neighbours 1 Cr at 1.66 Å, 1 Zn at 1.94 Å
O ×2; neighbours 1 Cr at 1.67 Å, 1 Zn at 1.92 Å
O ×2; neighbours 1 Cr at 1.66 Å, 1 Zn at 1.96 Å
Volume 131.5 Å³ per formula unit, formation energy -1883 kJ/mol